Relaxed crystal structures (computed, ±1.5 kcal/mol per atom)

### CsTh
Space group R-3m (No. 166), 6 atoms in the conventional cell
Cell: a = 3.616 Å, c = 22.377 Å
Cs ×3 at 0.6667 0.3333 0.3333; neighbours 6 Cs at 3.62 Å, 12 Th at 4.27–5.60 Å
Th ×3 at 0.3333 0.6667 0.1667; neighbours 6 Th at 3.62 Å, 12 Cs at 4.27–5.60 Å
Volume 84.5 Å³ per formula unit, formation energy 36 kcal/mol

### Cs3Yb
Space group P6_3/mmc (No. 194), 8 atoms in the conventional cell
Cell: a = 9.955 Å, c = 8.079 Å
Cs ×6 at 0.8270 0.1730 0.7500; neighbours 8 Cs at 4.79–5.17 Å, 4 Yb at 4.89–4.98 Å
Yb ×2 at 0.6667 0.3333 0.2500; neighbours 12 Cs at 4.89–4.98 Å
Volume 346.7 Å³ per formula unit, formation energy 14 kcal/mol

### Cu
Space group Cmcm (No. 63), 4 atoms in the conventional cell
Cell: a = 2.442 Å, b = 8.013 Å, c = 2.496 Å
Cu ×4 at 0.5000 0.6334 0.7500; neighbours 10 Cu at 2.44–2.56 Å
Volume 12.2 Å³ per formula unit, formation energy 3 kcal/mol

### Cu
Space group P6_3/mmc (No. 194), 4 atoms in the conventional cell
Cell: a = 2.541 Å, c = 8.321 Å
Cu ×2 at 0.0000 0.0000 0.0000; neighbours 12 Cu at 2.54 Å
Cu ×2 at 0.3333 0.6667 0.2500; neighbours 12 Cu at 2.54 Å
Volume 11.6 Å³ per formula unit, formation energy 0 kcal/mol

### DyCu2
Space group Imma (No. 74), 12 atoms in the conventional cell
Cell: a = 4.295 Å, b = 6.747 Å, c = 7.278 Å
Dy ×4 at 0.0000 0.2500 0.9559; neighbours 12 Cu at 2.94–3.09 Å, 8 Dy at 3.43–4.79 Å
Cu ×8 at 0.5000 0.5533 0.8352; neighbours 4 Cu at 2.48–2.65 Å, 6 Dy at 2.94–3.09 Å
Volume 52.7 Å³ per formula unit, formation energy -17 kcal/mol

### DyCu5
Space group P6/mmm (No. 191), 6 atoms in the conventional cell
Cell: a = 5.006 Å, c = 4.073 Å
Dy ×1 at 0.0000 0.0000 0.0000; neighbours 18 Cu at 2.89–3.23 Å, 2 Dy at 4.07 Å
Cu ×2 at 0.3333 0.6667 0.0000; neighbours 9 Cu at 2.50–2.89 Å, 3 Dy at 2.89 Å
Cu ×3 at 0.5000 0.0000 0.5000; neighbours 8 Cu at 2.50 Å, 4 Dy at 3.23 Å
Volume 88.4 Å³ per formula unit, formation energy -24 kcal/mol

* * *

Relaxed crystal structures (±1.2 kcal/mol per atom)

### Dy6Cu23
Space group Fm-3m (No. 225), 116 atoms in the conventional cell
Cell: a = 12.077 Å
Dy ×24 at 0.0000 0.5000 0.2127
Cu ×4 at 0.0000 0.0000 0.0000
Cu ×24 at 0.2500 0.2500 0.0000
Cu ×32 at 0.6223 0.1223 0.3777
Cu ×32 at 0.8262 0.3262 0.1738
Volume 440.3 Å³ per formula unit, formation energy −119 kcal/mol
Same arrangement of atoms: Pr6Mn23, Lu6Mn23, Tb6Mn23, Gd6Mn23

### Cu3DyFe4O12
Space group R-3 (No. 148), 60 atoms in the conventional cell
Cell: a = 10.324 Å, c = 6.274 Å
Dy ×3 at 0.6667 0.3333 0.3333
Fe ×3 at 0.3333 0.6667 0.1667
Fe ×9 at 0.1667 0.8333 0.8333
Cu ×9 at 0.1667 0.8333 0.3333
O ×18 at 0.5269 0.3446 0.6565
O ×18 at 0.4083 0.1173 0.4180
Volume 193.0 Å³ per formula unit, formation energy −731 kcal/mol
Same arrangement of atoms: Cu3TbFe4O12, Cu3TmFe4O12, Cu3YFe4O12, Cu3HoFe4O12

### Dy2CuGa3
Space group P3m1 (No. 156), 6 atoms in the conventional cell
Cell: a = 4.332 Å, c = 7.149 Å
Dy ×1 at 0.0000 0.0000 0.7339
Dy ×1 at 0.0000 0.0000 0.2609
Ga ×1 at 0.3333 0.6667 0.4797
Ga ×1 at 0.3333 0.6667 0.0415
Ga ×1 at 0.6667 0.3333 0.9526
Cu ×1 at 0.6667 0.3333 0.5315
Volume 116.2 Å³ per formula unit, formation energy −95 kcal/mol
Same arrangement of atoms: Tb2CuGa3